## Mixtures of solids and their lowest-energy products at 0 K (computed)

5 PbF2 + 2 Ta ⟶ 5 Pb + 2 TaF5   -5.05 ± 0.3 eV
3 RbCl + TlCl3 ⟶ Rb3TlCl6   -0.76 ± 0.07 eV
TbBr3 + Al: no products of lower energy found
Cr2S3 + Sb2S3 ⟶ 2 CrSbS3   -0.31 ± 0.2 eV
Bi2Se3 + Ga2Se3: no products of lower energy found
MoSe2 + Pr2Se3: no products of lower energy found
2 PI3 + 4 PtI2 ⟶ I2 + 3 PtI4 + PtP2   -2.23 ± 0.4 eV
FeF3 + Tc: no products of lower energy found


## Crystal structures of PbFe12O19 (±7 meV/atom)

1) Cmcm, 341.3 Å³ per formula unit, relative energy 0 meV/atom; a = 5.905 Å, b = 10.113 Å, c = 22.862 Å
   Fe: 4 to 6 O at 1.85–2.22 Å
   Pb: 10 O at 2.47–3.00 Å
   O: 3 to 4 Fe at 1.85–2.22 Å, 0 to 2 Pb at 2.47–3.00 Å

2) P6_3/mmc, 340.0 Å³ per formula unit, relative energy 3 meV/atom; a = 5.864 Å, c = 22.839 Å
   Fe: 4 to 6 O at 1.85–2.22 Å
   Pb: 12 O at 2.79–2.94 Å
   O: 3 to 4 Fe at 1.85–2.22 Å, 0 to 2 Pb at 2.79–2.94 Å


## Crystal structures of GaPb3 (±3 kJ/mol)

1) I4/mmm, 109.5 Å³ per formula unit, energy above the lowest 0.0 kJ/mol; a = 4.798 Å, c = 9.515 Å
   Ga (0.000, 0.000, 0.000): no near neighbours
   Pb (0.000, 0.500, 0.250): 8 Pb at 3.38 Å
   Pb (0.500, 0.500, 0.000): 8 Pb at 3.38 Å
2) P6_3/mmc, 109.3 Å³ per formula unit, energy above the lowest 1.9 kJ/mol; a = 6.771 Å, c = 5.506 Å
   Ga (0.667, 0.333, 0.250): no near neighbours
   Pb (0.338, 0.169, 0.750): 8 Pb at 3.34–3.43 Å


## Relaxed crystal structures (±0.05 eV per atom)

### GaPb3
Space group P6_3/mmc (No. 194), 8 atoms in the conventional cell
Cell: a = 6.771 Å, c = 5.506 Å
Ga ×2 at 0.6667 0.3333 0.2500
Pb ×6 at 0.3380 0.1690 0.7500; neighbours 8 Pb at 3.34–3.43 Å
Volume 109.3 Å³ per formula unit, formation energy 0.30 eV per formula unit

---

### Cs3Bi2
Space group C2/c (No. 15), 20 atoms in the conventional cell
Cell: a = 9.943 Å, b = 10.155 Å, c = 10.057 Å, β = 104.82 °
Cs ×4 at 0.5000 0.6597 0.2500; neighbours 10 Cs at 3.98–5.98 Å, 6 Bi at 4.02–4.11 Å
Cs ×8 at 0.2876 0.9499 0.5135; neighbours 6 Bi at 3.81–4.14 Å, 10 Cs at 3.98–5.75 Å
Bi ×8 at 0.5973 0.2821 0.1590; neighbours 1 Bi at 2.98 Å, 9 Cs at 3.81–4.14 Å
Volume 245.4 Å³ per formula unit, formation energy -2.58 eV per formula unit

---

### AgBrO3
Space group R3m (No. 160), 15 atoms in the conventional cell
Cell: a = 5.583 Å, c = 8.418 Å
Ag ×3 at 0.3333 0.6667 0.6283; neighbours 3 O at 2.51 Å
Br ×3 at 0.3333 0.6667 0.1590; neighbours 3 O at 1.66 Å
O ×9 at 0.0219 0.5110 0.0769; neighbours 1 Br at 1.66 Å, 1 Ag at 2.51 Å
Volume 75.7 Å³ per formula unit, formation energy 0.30 eV per formula unit

---

### NaGd3Ti2Sb2O14
Space group P2/c (No. 13), 44 atoms in the conventional cell
Cell: a = 7.257 Å, b = 7.202 Å, c = 12.499 Å, β = 125.14 °
Na ×2 at 0.0000 0.5000 0.0000; neighbours 8 O at 2.27–2.66 Å
Gd ×2 at 0.5000 0.2655 0.2500; neighbours 8 O at 2.20–2.64 Å
Gd ×2 at 0.0000 0.2563 0.2500; neighbours 8 O at 2.19–2.55 Å
Gd ×2 at 0.0000 0.0000 0.5000; neighbours 8 O at 2.20–2.56 Å
Ti ×2 at 0.5000 0.0000 0.5000; neighbours 6 O at 1.93–1.97 Å
Ti ×2 at 0.5000 0.2397 0.7500; neighbours 6 O at 1.93–1.98 Å
Sb ×2 at 0.0000 0.2452 0.7500; neighbours 6 O at 1.95–1.98 Å
Sb ×2 at 0.5000 0.5000 0.0000; neighbours 6 O at 1.95–1.99 Å
O ×4 at 0.8695 0.2440 0.3704; neighbours 3 Gd at 2.19 Å, 1 Na at 2.27 Å
O ×4 at 0.4249 0.0494 0.6225; neighbours 2 Ti at 1.93 Å, 2 Gd at 2.56–2.64 Å
O ×4 at 0.8218 0.2316 0.8216; neighbours 1 Sb at 1.95 Å, 1 Ti at 1.96 Å, 1 Gd at 2.47 Å, 1 Na at 2.66 Å
O ×4 at 0.4225 0.2503 0.4230; neighbours 1 Sb at 1.96 Å, 1 Ti at 1.97 Å, 2 Gd at 2.53 Å
O ×4 at 0.8245 0.0445 0.6235; neighbours 1 Ti at 1.96 Å, 1 Sb at 1.97 Å, 2 Gd at 2.52–2.55 Å
O ×4 at 0.4422 0.5519 0.1312; neighbours 1 Sb at 1.95 Å, 1 Ti at 1.98 Å, 1 Gd at 2.43 Å, 1 Na at 2.66 Å
O ×4 at 0.8273 0.5478 0.1284; neighbours 2 Sb at 1.98 Å, 1 Gd at 2.47 Å, 1 Na at 2.56 Å
Volume 267.1 Å³ per formula unit, formation energy -65.80 eV per formula unit

---

### Ho2SO2
Space group P6_3/mmc (No. 194), 10 atoms in the conventional cell
Cell: a = 3.747 Å, c = 13.221 Å
Ho ×4 at 0.3333 0.6667 0.8917; neighbours 4 O at 2.24–2.29 Å, 3 S at 2.86 Å
S ×2 at 0.0000 0.0000 0.2500; neighbours 6 Ho at 2.86 Å
O ×4 at 0.3333 0.6667 0.0646; neighbours 4 Ho at 2.24–2.29 Å
Volume 80.4 Å³ per formula unit, formation energy -17.64 eV per formula unit
Same arrangement of atoms: Zr2N2S, Dy2SO2, Sc2SO2

---

### NaCaH8B5O13
Space group P2_1/c (No. 14), 112 atoms in the conventional cell
Cell: a = 6.451 Å, b = 13.206 Å, c = 11.469 Å, β = 93.66 °
Na ×4 at 0.6592 0.4819 0.1448; neighbours 7 O at 2.38–2.63 Å
Ca ×4 at 0.7863 0.3934 0.4181; neighbours 9 O at 2.31–3.01 Å
B ×4 at 0.3796 0.5417 0.3186; neighbours 3 O at 1.36 Å
B ×4 at 0.6884 0.6281 0.4261; neighbours 4 O at 1.45–1.51 Å
B ×4 at 0.1605 0.2442 0.2136; neighbours 3 O at 1.37 Å
B ×4 at 0.1181 0.4341 0.2191; neighbours 4 O at 1.44–1.48 Å
B ×4 at 0.0155 0.5823 0.3430; neighbours 4 O at 1.44–1.48 Å
H ×4 at 0.7749 0.2624 0.2144; neighbours 1 O at 0.97 Å
H ×4 at 0.5396 0.2838 0.2005; neighbours 1 O at 0.98 Å
H ×4 at 0.3212 0.3456 0.4028; neighbours 1 O at 0.97 Å
H ×4 at 0.9093 0.1882 0.3703; neighbours 1 O at 0.98 Å
H ×4 at 0.9186 0.1727 0.5043; neighbours 1 O at 0.98 Å
H ×4 at 0.1244 0.4593 0.0467; neighbours 1 O at 0.96 Å
H ×4 at 0.5769 0.3477 0.9519; neighbours 1 O at 0.97 Å
H ×4 at 0.3878 0.3314 0.0237; neighbours 1 O at 0.97 Å
O ×4 at 0.9004 0.5931 0.4475; neighbours 2 B at 1.45 Å, 2 Ca at 2.47–2.75 Å
O ×4 at 0.1387 0.3326 0.2731; neighbours 2 B at 1.37–1.48 Å, 1 Ca at 3.01 Å
O ×4 at 0.5863 0.5526 0.3457; neighbours 2 B at 1.36–1.48 Å, 1 Na at 2.56 Å, 1 Ca at 2.58 Å
O ×4 at 0.6894 0.7291 0.3640; neighbours 2 B at 1.37–1.51 Å
O ×4 at 0.2372 0.5884 0.3827; neighbours 2 B at 1.36–1.48 Å, 1 Ca at 2.31 Å
O ×4 at 0.3209 0.4842 0.2231; neighbours 2 B at 1.37–1.46 Å, 1 Na at 2.41 Å
O ×4 at 0.6720 0.3134 0.2299; neighbours 2 H at 0.97 Å, 1 Na at 2.43 Å, 1 Ca at 2.47 Å
O ×4 at 0.4203 0.3622 0.4674; neighbours 1 H at 0.97 Å, 1 B at 1.45 Å, 1 Ca at 2.50 Å
O ×4 at 0.9685 0.4879 0.2843; neighbours 2 B at 1.44 Å, 1 Ca at 2.35 Å, 1 Na at 2.48 Å
O ×4 at 0.8432 0.2096 0.4410; neighbours 2 H at 0.98 Å, 1 Ca at 2.47 Å
O ×4 at 0.9655 0.5763 0.9039; neighbours 1 H at 0.96 Å, 1 B at 1.48 Å, 1 Na at 2.63 Å
O ×4 at 0.0224 0.3304 0.7368; neighbours 2 B at 1.37–1.48 Å
O ×4 at 0.4566 0.3828 0.9793; neighbours 2 H at 0.97 Å, 2 Na at 2.38–2.59 Å
Volume 243.8 Å³ per formula unit, formation energy -59.51 eV per formula unit

---

### Tb3CrS6
Space group Pnnm (No. 58), 40 atoms in the conventional cell
Cell: a = 13.230 Å, b = 15.841 Å, c = 3.760 Å
Tb ×4 at 0.5512 0.2805 0.5000; neighbours 8 S at 2.77–2.91 Å
Tb ×4 at 0.7582 0.0978 0.5000; neighbours 9 S at 2.75–3.59 Å
Tb ×4 at 0.3198 0.1481 0.5000; neighbours 7 S at 2.70–2.83 Å
Cr ×2 at 0.0000 0.5000 0.5000; neighbours 6 S at 2.41–2.46 Å
Cr ×2 at 0.0000 0.0000 0.5000; neighbours 6 S at 2.33–2.47 Å
S ×4 at 0.1223 0.1060 0.5000; neighbours 1 Cr at 2.33 Å, 4 Tb at 2.70–3.59 Å
S ×4 at 0.1889 0.2896 0.5000; neighbours 5 Tb at 2.75–2.84 Å
S ×4 at 0.1802 0.5201 0.5000; neighbours 1 Cr at 2.41 Å, 4 Tb at 2.76–2.84 Å
S ×4 at 0.5231 0.0980 0.5000; neighbours 2 Cr at 2.46 Å, 3 Tb at 2.81–3.11 Å
S ×4 at 0.1021 0.7544 0.5000; neighbours 5 Tb at 2.73–2.98 Å
S ×4 at 0.4183 0.4248 0.5000; neighbours 2 Cr at 2.47 Å, 3 Tb at 2.85–2.88 Å
Volume 197.0 Å³ per formula unit, formation energy -20.41 eV per formula unit

---

### MgTb2Ni2
Space group P4/mbm (No. 127), 10 atoms in the conventional cell
Cell: a = 7.406 Å, c = 3.672 Å
Tb ×4 at 0.1715 0.6715 0.5000; neighbours 6 Ni at 2.84–2.87 Å, 4 Mg at 3.30 Å, 7 Tb at 3.59–3.88 Å
Mg ×2 at 0.5000 0.5000 0.0000; neighbours 4 Ni at 2.94 Å, 8 Tb at 3.30 Å
Ni ×4 at 0.6222 0.1222 0.0000; neighbours 1 Ni at 2.56 Å, 6 Tb at 2.84–2.87 Å, 2 Mg at 2.94 Å
Volume 100.7 Å³ per formula unit, formation energy -1.74 eV per formula unit
Same arrangement of atoms: U2Co2Sn, MgCe2Cu2, MgLa2Ni2, Pr2Ni2In


## Crystal structures of Ga3Pb (±7 meV/atom)

A) Pm-3m, 86.6 Å³ per formula unit, relative energy 0 meV/atom; a = 4.425 Å
   Ga (0.000, 0.500, 0.500): 4 Pb at 3.13 Å
   Pb (0.000, 0.000, 0.000): 12 Ga at 3.13 Å

B) Fm-3m, 87.3 Å³ per formula unit, relative energy 10 meV/atom; a = 7.042 Å
   Ga (0.250, 0.750, 0.750): 4 Ga at 3.05 Å, 4 Pb at 3.05 Å
   Ga (0.000, 0.000, 0.500): 8 Ga at 3.05 Å
   Pb (0.000, 0.500, 0.500): 8 Ga at 3.05 Å

C) I4/mmm, 87.2 Å³ per formula unit, relative energy 10 meV/atom; a = 5.031 Å, c = 6.887 Å
   Ga (0.500, 0.000, 0.750): 4 Pb at 3.05 Å, 4 Ga at 3.05 Å
   Ga (0.000, 0.000, 0.500): 8 Ga at 3.05 Å
   Pb (0.000, 0.000, 0.000): 8 Ga at 3.05 Å


## Relaxed crystal structure (±0.03 eV per atom)

Pb2Ga2S5
Space group Pbca (No. 61), 72 atoms in the conventional cell
Cell: a = 11.046 Å, b = 12.361 Å, c = 11.935 Å
Ga ×8 at 0.7647 0.4733 0.5392; neighbours 4 S at 2.25–2.30 Å
Ga ×8 at 0.9349 0.9572 0.8000; neighbours 4 S at 2.24–2.31 Å
Pb ×8 at 0.7343 0.1927 0.7535; neighbours 7 S at 2.78–3.29 Å
Pb ×8 at 0.9888 0.2921 0.9857; neighbours 7 S at 2.83–3.37 Å
S ×8 at 0.2396 0.5343 0.1389; neighbours 2 Ga at 2.27 Å, 1 Pb at 3.09 Å
S ×8 at 0.5074 0.2836 0.7915; neighbours 1 Ga at 2.24 Å, 4 Pb at 2.78–3.32 Å
S ×8 at 0.0874 0.9723 0.3777; neighbours 2 Ga at 2.30 Å, 3 Pb at 2.89–3.37 Å
S ×8 at 0.5736 0.4326 0.1123; neighbours 2 Ga at 2.30 Å, 2 Pb at 2.90–3.16 Å
S ×8 at 0.2533 0.2080 0.4716; neighbours 1 Ga at 2.25 Å, 4 Pb at 2.85–3.29 Å
Volume 203.7 Å³ per formula unit, formation energy -6.55 eV per formula unit


## Crystal structures of PbGeN2 (±3 kJ/mol)

A) P4/nmm, 53.7 Å³ per formula unit, relative energy 87.6 kJ/mol
   Ge: 5 N at 1.86–2.02 Å
   Pb: 5 N at 2.32–2.67 Å
   N: 4 Ge at 2.02 Å
   N: 1 Ge at 1.86 Å, 5 Pb at 2.32–2.67 Å
B) Pbca, 57.8 Å³ per formula unit, relative energy 0.0 kJ/mol
   Ge: 4 N at 1.85–1.88 Å
   Ge: 4 N at 1.84–1.89 Å
   Pb: 4 N at 2.33–2.82 Å
   Pb: 5 N at 2.44–3.12 Å
   N: 2 Ge at 1.87 Å, 2 Pb at 2.45–2.58 Å
   N: 2 Ge at 1.84–1.89 Å, 2 Pb at 2.33–2.64 Å
   N: 2 Ge at 1.85 Å, 3 Pb at 2.33–3.12 Å
   N: 2 Ge at 1.87 Å, 2 Pb at 2.44–2.66 Å
C) P2_1/c, 67.4 Å³ per formula unit, relative energy 15.3 kJ/mol
   Ge: 4 N at 1.81–1.93 Å, 1 Ge at 2.70 Å
   Pb: 3 N at 2.29–2.36 Å
   N: 2 Ge at 1.87–1.93 Å, 2 Pb at 2.32–2.36 Å
   N: 2 Ge at 1.81–1.83 Å, 1 Pb at 2.29 Å